# KNiV5O22 polymorphs (computed, ±4 kcal/mol)

A) P-1, 395.5 Å³ per formula unit, relative energy 0.0 kcal/mol; a = 9.463 Å, b = 9.521 Å, c = 10.915 Å, α = 68.4 °, β = 69.0 °, γ = 62.7 °
   K: 7 O at 2.68–3.27 Å
   V: 6 O at 1.60–2.36 Å
   Ni: 6 O at 1.87–2.14 Å
   O: 0 to 6 V at 1.60–2.36 Å, 0 to 1 K at 2.68–3.27 Å, 0 to 1 Ni at 1.87–2.14 Å, 0 to 1 O at 1.21 Å

B) P1, 401.9 Å³ per formula unit, relative energy 22.7 kcal/mol; a = 8.654 Å, b = 9.736 Å, c = 10.567 Å, α = 66.8 °, β = 81.2 °, γ = 80.8 °
   K: 10 to 11 O at 2.70–3.52 Å
   V: 6 O at 1.59–2.45 Å
   Ni: 4 O at 1.76–1.89 Å
   O: 0 to 6 V at 1.59–2.45 Å, 0 to 1 K at 2.70–3.52 Å, 0 to 2 O at 1.19–1.27 Å, 0 to 2 Ni at 1.76–1.89 Å

* * *

# KO2 polymorphs (±7 meV/atom)

1) Immm, 50.6 Å³ per formula unit, energy above the lowest 8 meV/atom; a = 3.667 Å, b = 4.065 Å, c = 6.789 Å
   K (0.000, 0.500, 0.000): 10 O at 2.73–2.82 Å
   O (0.000, 0.500, 0.401): 1 O at 1.34 Å, 5 K at 2.73–2.82 Å
2) Immm, 54.4 Å³ per formula unit, energy above the lowest 0 meV/atom; a = 4.404 Å, b = 4.666 Å, c = 5.293 Å
   K (0.000, 0.500, 0.500): 8 O at 2.73–2.76 Å
   O (0.500, 0.144, 0.500): 1 O at 1.34 Å, 4 K at 2.73–2.76 Å
3) P2_1/c, 50.0 Å³ per formula unit, energy above the lowest 18 meV/atom; a = 4.592 Å, b = 5.923 Å, c = 7.542 Å, β = 102.9 °
   K (0.769, 0.285, 0.558): 10 O at 2.69–3.18 Å
   O (0.794, 0.758, 0.639): 1 O at 1.34 Å, 5 K at 2.69–3.18 Å
   O (0.356, 0.393, 0.771): 1 O at 1.34 Å, 5 K at 2.75–3.08 Å

* * *

# KOs2O6 polymorphs

a) R3m, 128.1 Å³ per formula unit, relative energy 36 meV/atom; a = 7.128 Å, c = 17.473 Å
   K: 9 O at 2.80–3.49 Å
   Os: 6 O at 1.87–1.94 Å
   O: 2 Os at 1.87–1.94 Å, 1 to 2 K at 2.80–3.49 Å

b) P-1, 109.0 Å³ per formula unit, relative energy 0 meV/atom; a = 5.538 Å, b = 6.429 Å, c = 7.206 Å, α = 65.3 °, β = 70.6 °, γ = 75.5 °
   K: 12 O at 2.70–3.51 Å
   Os: 6 O at 1.86–1.96 Å, 0 to 1 Os at 2.51 Å
   O: 2 Os at 1.86–1.96 Å, 1 to 3 K at 2.70–3.51 Å

c) Fd-3m, 127.6 Å³ per formula unit, relative energy 39 meV/atom; a = 10.070 Å
   K: 6 O at 3.11 Å
   Os: 6 O at 1.90 Å
   O: 2 Os at 1.90 Å, 1 K at 3.11 Å

* * *

# KOsH18N6Cl4O8 polymorphs

1) P1, 394.6 Å³ per formula unit, relative energy 101 meV/atom
   K: 6 O at 2.76–3.44 Å, 4 Cl at 3.06–3.96 Å
   H: 0 to 1 N at 1.02 Å, 0 to 1 H at 0.74 Å
   Os: 6 N at 1.87–2.16 Å
   N: 2 to 3 H at 1.02 Å, 1 Os at 1.87–2.16 Å
   Cl: 0 to 4 O at 1.43–1.45 Å, 1 K at 3.06–3.96 Å
   O: 1 Cl at 1.43–1.45 Å, 0 to 1 K at 2.76–3.44 Å
2) R-3, 379.3 Å³ per formula unit, relative energy 0 meV/atom
   K: 6 O at 2.83 Å, 2 Cl at 3.24 Å
   H: 1 N at 1.02 Å
   Os: 6 N at 2.12 Å
   N: 3 H at 1.02 Å, 1 Os at 2.12 Å
   Cl: 0 to 4 O at 1.44 Å, 0 to 1 K at 3.24 Å
   O: 1 Cl at 1.44 Å, 0 to 1 K at 2.83 Å

* * *

# KP polymorphs

1) Immm, 71.9 Å³ per formula unit, relative energy 1066 meV/atom; a = 4.578 Å, b = 4.757 Å, c = 6.604 Å
   K (0.000, 0.000, 0.000): 6 P at 3.30 Å, 12 K at 4.58–4.76 Å
   P (0.500, 0.500, 0.000): 6 K at 3.30 Å
2) P2_12_12_1, 54.0 Å³ per formula unit, relative energy 0 meV/atom; a = 5.978 Å, b = 6.454 Å, c = 11.186 Å
   K (0.399, 0.381, 0.915): 7 P at 3.20–3.72 Å, 10 K at 3.38–5.04 Å
   K (0.668, 0.656, 0.221): 7 P at 3.17–3.77 Å, 8 K at 3.38–4.35 Å
   P (0.169, 0.686, 0.104): 2 P at 2.25–2.27 Å, 7 K at 3.20–3.77 Å
   P (0.906, 0.578, 0.972): 2 P at 2.25–2.27 Å, 7 K at 3.17–3.72 Å
3) Fm-3m, 71.8 Å³ per formula unit, relative energy 1066 meV/atom; a = 6.597 Å
   K (0.000, 0.000, 0.000): 6 P at 3.30 Å, 12 K at 4.66 Å
   P (0.500, 0.500, 0.500): 6 K at 3.30 Å
4) R-3m, 71.8 Å³ per formula unit, relative energy 1066 meV/atom; a = 4.608 Å, c = 11.712 Å
   K (0.000, 0.000, 0.000): 6 P at 3.30 Å, 12 K at 4.61–4.72 Å
   P (0.333, 0.667, 0.167): 6 K at 3.30 Å

* * *

# KPO4 polymorphs

A) P-1, 94.9 Å³ per formula unit, energy above the lowest 15 meV/atom; a = 4.837 Å, b = 5.751 Å, c = 7.092 Å, α = 89.9 °, β = 74.1 °, γ = 90.0 °
   K: 11 O at 2.70–3.37 Å
   P: 4 O at 1.52 Å
   O: 1 P at 1.52 Å, 2 to 3 K at 2.70–3.37 Å

B) Pca2_1, 100.4 Å³ per formula unit, energy above the lowest 19 meV/atom; a = 7.598 Å, b = 7.314 Å, c = 14.458 Å
   K: 9 O at 2.66–3.24 Å
   P: 4 O at 1.52 Å
   O: 1 P at 1.52 Å, 1 to 3 K at 2.66–3.24 Å

C) C2/c, 92.2 Å³ per formula unit, energy above the lowest 0 meV/atom; a = 7.680 Å, b = 12.486 Å, c = 5.272 Å, β = 133.2 °
   K: 10 O at 2.76–3.45 Å
   P: 4 O at 1.52–1.54 Å
   O: 1 P at 1.52–1.54 Å, 2 to 3 K at 2.76–3.45 Å